Crystal structures (computed, ±0.05 eV/atom)

LiBa2Cu4EuO8
Space group P1 (No. 1), 16 atoms in the conventional cell
Cell: a = 3.827 Å, b = 3.921 Å, c = 14.321 Å, α = 90.58 °, β = 97.36 °, γ = 90.02 °
Ba ×1 at 0.4965 0.3659 0.7234; neighbours 10 O at 2.74–3.08 Å
Ba ×1 at 0.3018 0.8496 0.3164; neighbours 8 O at 2.68–3.60 Å
Li ×1 at 0.7287 0.3500 0.1743; neighbours 5 O at 1.87–2.34 Å
Eu ×1 at 0.6202 0.3754 0.9815; neighbours 8 O at 2.33–2.58 Å
Cu ×1 at 0.1782 0.8748 0.0970; neighbours 4 O at 1.91–1.96 Å
Cu ×1 at 0.0649 0.8713 0.8664; neighbours 5 O at 1.94–2.18 Å
Cu ×1 at 0.8613 0.3555 0.4414; neighbours 4 O at 1.88–1.96 Å
Cu ×1 at 0.9290 0.8607 0.5820; neighbours 4 O at 1.86–1.96 Å
O ×1 at 0.7950 0.3511 0.3061; neighbours 1 Li at 1.87 Å, 1 Cu at 1.92 Å, 4 Ba at 2.73–2.75 Å
O ×1 at 0.9913 0.8655 0.7128; neighbours 2 Cu at 1.86–2.18 Å, 4 Ba at 2.74 Å
O ×1 at 0.0755 0.3721 0.8881; neighbours 2 Cu at 1.98 Å, 2 Eu at 2.33 Å, 2 Ba at 3.02 Å
O ×1 at 0.1786 0.3751 0.0988; neighbours 2 Cu at 1.96 Å, 2 Li at 2.15–2.24 Å, 2 Eu at 2.53 Å, 1 Ba at 3.59 Å
O ×1 at 0.9253 0.3604 0.5735; neighbours 3 Cu at 1.88–1.96 Å, 2 Ba at 2.86 Å
O ×1 at 0.8649 0.8558 0.4481; neighbours 3 Cu at 1.90–1.96 Å, 2 Ba at 2.68 Å
O ×1 at 0.6792 0.8772 0.0990; neighbours 2 Cu at 1.91 Å, 2 Li at 2.13–2.34 Å, 2 Eu at 2.57–2.58 Å, 1 Ba at 3.60 Å
O ×1 at 0.5764 0.8720 0.8904; neighbours 2 Cu at 1.94 Å, 2 Eu at 2.35 Å, 2 Ba at 3.08 Å
Volume 213.1 Å³ per formula unit, formation energy -1.868 eV/atom

V2B72C3
Space group P2 (No. 3), 154 atoms in the conventional cell
Cell: a = 8.728 Å, b = 4.993 Å, c = 26.184 Å, β = 90.50 °
V: neighbours 12 B at 2.19–2.61 Å, 2 C at 2.21–2.78 Å
B: neighbours 5 to 6 B at 1.66–1.93 Å, 0 to 1 V at 2.19–2.61 Å, 0 to 1 C at 1.63–1.65 Å
C: neighbours 4 B at 1.63–1.65 Å, 0 to 2 V at 2.21–2.78 Å
Volume 570.5 Å³ per formula unit, formation energy -0.031 eV/atom

* * *

Crystal structures (±0.7 kcal/mol per atom)

### Ag2BaS2
Space group P-3m1 (No. 164), 5 atoms in the conventional cell
Cell: a = 4.354 Å, c = 7.150 Å
Ba ×1 at 0.0000 0.0000 0.5000; neighbours 6 S at 3.10 Å
Ag ×2 at 0.6667 0.3333 0.8758; neighbours 4 S at 2.65 Å
S ×2 at 0.6667 0.3333 0.2458; neighbours 4 Ag at 2.65 Å, 3 Ba at 3.10 Å
Volume 117.4 Å³ per formula unit, formation energy -123 kcal/mol

---

### MoW3Te4S4
Space group P3m1 (No. 156), 12 atoms in the conventional cell
Cell: a = 3.323 Å, c = 35.530 Å
Te ×1 at 0.0000 0.0000 0.7149; neighbours 3 W at 2.69 Å
Te ×1 at 0.3333 0.6667 0.4066; neighbours 3 W at 2.69 Å
Te ×1 at 0.3333 0.6667 0.5127; neighbours 3 W at 2.69 Å
Te ×1 at 0.0000 0.0000 0.6089; neighbours 3 W at 2.69 Å
Mo ×1 at 0.3333 0.6667 0.2752; neighbours 6 S at 2.44 Å
W ×1 at 0.0000 0.0000 0.1061; neighbours 6 S at 2.44 Å
W ×1 at 0.0000 0.0000 0.4596; neighbours 6 Te at 2.69 Å, 6 W at 3.32 Å
W ×1 at 0.3333 0.6667 0.6620; neighbours 6 Te at 2.69 Å, 6 W at 3.32 Å
S ×1 at 0.0000 0.0000 0.3177; neighbours 3 Mo at 2.44 Å
S ×1 at 0.3333 0.6667 0.0635; neighbours 3 W at 2.44 Å
S ×1 at 0.3333 0.6667 0.1488; neighbours 3 W at 2.44 Å
S ×1 at 0.0000 0.0000 0.2327; neighbours 3 Mo at 2.44 Å
Volume 339.7 Å³ per formula unit, formation energy -118 kcal/mol

---

### Na2Fe4O7
Space group P-31m (No. 162), 13 atoms in the conventional cell
Cell: a = 5.153 Å, c = 6.574 Å
Na ×2 at 0.3333 0.6667 0.0000; neighbours 9 O at 2.71–2.98 Å
Fe ×2 at 0.0000 0.0000 0.2726; neighbours 4 O at 1.79–1.88 Å
Fe ×2 at 0.3333 0.6667 0.5000; neighbours 6 O at 2.01 Å
O ×6 at 0.0000 0.6419 0.3258; neighbours 3 Fe at 1.88–2.01 Å, 2 Na at 2.71 Å
O ×1 at 0.0000 0.0000 0.0000; neighbours 2 Fe at 1.79 Å, 6 Na at 2.98 Å
Volume 151.2 Å³ per formula unit, formation energy -511 kcal/mol

---

### Rb2Mo3SO13
Space group P2_1/c (No. 14), 76 atoms in the conventional cell
Cell: a = 9.215 Å, b = 13.108 Å, c = 11.248 Å, β = 117.42 °
Rb ×4 at 0.4800 0.6866 0.5443; neighbours 11 O at 2.82–3.68 Å
Rb ×4 at 0.0318 0.1932 0.5505; neighbours 10 O at 2.82–3.60 Å
Mo ×4 at 0.6928 0.5193 0.0236; neighbours 6 O at 1.70–2.30 Å
Mo ×4 at 0.3521 0.4362 0.7000; neighbours 6 O at 1.70–2.29 Å
Mo ×4 at 0.0432 0.9904 0.8663; neighbours 6 O at 1.70–2.32 Å
S ×4 at 0.7513 0.3299 0.2492; neighbours 4 O at 1.44–1.49 Å
O ×4 at 0.0731 0.8529 0.1643; neighbours 1 S at 1.49 Å, 1 Mo at 2.27 Å, 1 Rb at 3.00 Å
O ×4 at 0.8832 0.1310 0.0985; neighbours 1 Mo at 1.70 Å, 2 Rb at 2.86–3.06 Å
O ×4 at 0.6543 0.3960 0.2941; neighbours 1 S at 1.49 Å, 1 Mo at 2.20 Å, 1 Rb at 2.84 Å
O ×4 at 0.3375 0.3072 0.7130; neighbours 1 Mo at 1.71 Å, 2 Rb at 2.92–2.96 Å
O ×4 at 0.1700 0.4604 0.7838; neighbours 3 Mo at 1.95–2.29 Å
O ×4 at 0.6702 0.6455 0.9836; neighbours 1 Mo at 1.70 Å, 2 Rb at 3.01–3.08 Å
O ×4 at 0.8619 0.5427 0.4516; neighbours 3 Mo at 1.94–2.32 Å, 1 Rb at 3.60 Å
O ×4 at 0.7087 0.3580 0.1083; neighbours 1 S at 1.49 Å, 1 Mo at 2.30 Å, 2 Rb at 2.88–3.39 Å
O ×4 at 0.5127 0.9628 0.6089; neighbours 3 Mo at 1.94–2.28 Å, 1 Rb at 3.68 Å
O ×4 at 0.5239 0.5471 0.3724; neighbours 1 Mo at 1.70 Å, 2 Rb at 2.82–3.21 Å
O ×4 at 0.1706 0.5187 0.0291; neighbours 1 Mo at 1.70 Å, 2 Rb at 2.82–3.11 Å
O ×4 at 0.1574 0.4557 0.3004; neighbours 1 Mo at 1.70 Å, 2 Rb at 3.17–3.51 Å
O ×4 at 0.2825 0.7757 0.7401; neighbours 1 S at 1.44 Å, 3 Rb at 3.09–3.64 Å
Volume 301.5 Å³ per formula unit, formation energy -890 kcal/mol